Reaction energies between solids at 0 K (calculated, machine-learned potential)

Sb2O5 + 2 SO2 -> Sb2S2O9   -182 ± 30 kJ/mol
5 Sb2S3 + K2S -> 2 KSb5S8   -174 ± 60 kJ/mol
Li3N + YN -> Li3YN2   17 ± 20 kJ/mol
3 MgO + NiO -> Mg3NiO4   -10 ± 13 kJ/mol
BaS + HgS -> BaHgS2   -22 ± 9 kJ/mol
BaF2 + GeF4 -> BaGeF6   -164 ± 6 kJ/mol
2 MnO2 + Sc2O3 -> Sc2Mn2O7   -35 ± 18 kJ/mol
2 P2O5 + MnO -> MnP4O11   -251 ± 30 kJ/mol